Al2O3 polymorphs (computed, machine-learned potential, ±7 meV/atom)

a) R-3c, 42.0 Å³ per formula unit, energy above the lowest 0 meV/atom
   Al: 6 O at 1.85–1.96 Å
   O: 4 Al at 1.85–1.96 Å

b) P1, 53.9 Å³ per formula unit, energy above the lowest 232 meV/atom
   Al: 4 to 6 O at 1.65–2.19 Å
   O: 2 to 4 Al at 1.65–2.19 Å

c) P1, 46.6 Å³ per formula unit, energy above the lowest 208 meV/atom
   Al: 4 to 6 O at 1.71–2.24 Å
   O: 3 to 4 Al at 1.71–2.24 Å

---

Al2S3 polymorphs (±0.8 kcal/mol)

A) P6_1, 103.3 Å³ per formula unit, relative energy 1.6 kcal/mol
   Al: 4 to 5 S at 2.22–2.49 Å
   S: 3 Al at 2.22–2.49 Å
B) I4_1/amd, 91.0 Å³ per formula unit, relative energy 0.0 kcal/mol
   Al: 4 to 6 S at 2.26–2.49 Å
   S: 3 to 4 Al at 2.26–2.49 Å
C) P1, 119.9 Å³ per formula unit, relative energy 49.9 kcal/mol
   Al: 3 to 5 S at 2.18–2.81 Å
   S: 0 to 1 S at 2.09–2.13 Å, 1 to 3 Al at 2.18–2.81 Å
D) Cc, 105.7 Å³ per formula unit, relative energy 1.6 kcal/mol
   Al: 4 S at 2.17–2.30 Å
   S: 2 to 3 Al at 2.17–2.30 Å

---

Al2Se3 polymorphs

a) Cc, 121.7 Å³ per formula unit, relative energy 0.0 kcal/mol
   Al: 4 Se at 2.30–2.44 Å
   Se: 2 to 3 Al at 2.30–2.44 Å

b) I4_1/amd, 107.2 Å³ per formula unit, relative energy 1.9 kcal/mol
   Al: 4 to 6 Se at 2.39–2.64 Å
   Se: 3 to 4 Al at 2.39–2.64 Å

c) P1, 138.4 Å³ per formula unit, relative energy 57.6 kcal/mol
   Al: 3 Se at 2.32–2.69 Å
   Se: 1 to 3 Al at 2.32–2.69 Å, 0 to 1 Se at 2.37–2.39 Å

d) R3, 120.9 Å³ per formula unit, relative energy 8.6 kcal/mol
   Al: 4 Se at 2.27–2.68 Å
   Se: 2 to 4 Al at 2.27–2.68 Å